## Mixtures of solids and their lowest-energy products at 0 K (calculated, from a machine-learned potential)

Tm2Te3 + 2 Pr = Tm + 2 PrTe + TmTe   -1.86 ± 0.3 eV
BI3 + 3 Cs = B + 3 CsI   -10.41 ± 0.14 eV


## Relaxed crystal structures (±0.05 eV/atom)

Tm10Ti6O27
Space group P1 (No. 1), 43 atoms in the conventional cell
Cell: a = 7.148 Å, b = 7.160 Å, c = 12.239 Å, α = 74.49 °, β = 74.13 °, γ = 60.98 °
Tm ×1 at 0.5028 0.5378 0.0142; neighbours 7 O at 2.15–2.88 Å
Tm ×1 at 0.4693 0.0622 0.9971; neighbours 6 O at 2.07–2.29 Å
Tm ×1 at 0.7408 0.2562 0.7234; neighbours 8 O at 2.18–3.11 Å
Tm ×1 at 0.7375 0.7571 0.7294; neighbours 6 O at 2.15–2.33 Å
Tm ×1 at 0.2205 0.2458 0.7627; neighbours 7 O at 2.24–2.34 Å
Tm ×1 at 0.2093 0.7433 0.2588; neighbours 7 O at 2.15–2.45 Å
Tm ×1 at 0.4847 0.5329 0.4919; neighbours 7 O at 2.07–2.87 Å
Tm ×1 at 0.2341 0.7448 0.7581; neighbours 8 O at 2.19–3.04 Å
Tm ×1 at 0.7222 0.7365 0.2110; neighbours 7 O at 2.13–2.57 Å
Tm ×1 at 0.7231 0.2231 0.2545; neighbours 7 O at 2.22–2.41 Å
Ti ×1 at 0.0124 0.5077 0.9986; neighbours 6 O at 1.81–2.29 Å
Ti ×1 at 0.9789 0.0085 0.4864; neighbours 6 O at 1.88–2.08 Å
Ti ×1 at 0.9787 0.4978 0.4859; neighbours 6 O at 1.88–2.16 Å
Ti ×1 at 0.4717 0.9961 0.4912; neighbours 6 O at 1.86–2.41 Å
Ti ×1 at 0.2374 0.2707 0.2619; neighbours 6 O at 1.91–2.19 Å
Ti ×1 at 0.9745 0.9997 0.9882; neighbours 6 O at 1.85–2.12 Å
O ×1 at 0.6884 0.2061 0.9887; neighbours 1 Ti at 1.85 Å, 3 Tm at 2.15–3.11 Å
O ×1 at 0.9339 0.9257 0.6466; neighbours 1 Ti at 1.88 Å, 3 Tm at 2.16–2.47 Å
O ×1 at 0.9644 0.4506 0.6462; neighbours 1 Ti at 1.88 Å, 3 Tm at 2.29–2.45 Å
O ×1 at 0.1924 0.7058 0.9550; neighbours 2 Ti at 1.99–2.22 Å, 2 Tm at 2.17–2.30 Å
O ×1 at 0.0183 0.0618 0.8120; neighbours 1 Ti at 2.05 Å, 3 Tm at 2.18–2.27 Å
O ×1 at 0.2587 0.2782 0.4353; neighbours 3 Ti at 1.91–2.19 Å
O ×1 at 0.0127 0.5700 0.8376; neighbours 1 Ti at 1.90 Å, 3 Tm at 2.31–2.34 Å
O ×1 at 0.0880 0.7065 0.4514; neighbours 2 Ti at 1.91–2.04 Å, 2 Tm at 2.27–2.62 Å
O ×1 at 0.4015 0.4456 0.6745; neighbours 4 Tm at 2.15–2.29 Å
O ×1 at 0.4051 0.4285 0.1965; neighbours 1 Ti at 1.91 Å, 3 Tm at 2.20–2.22 Å
O ×1 at 0.1389 0.1704 0.9543; neighbours 2 Ti at 1.98–2.29 Å, 2 Tm at 2.24–2.27 Å
O ×1 at 0.4223 0.9736 0.6506; neighbours 1 Ti at 1.86 Å, 3 Tm at 2.32–2.50 Å
O ×1 at 0.6928 0.0966 0.4468; neighbours 2 Ti at 1.93–1.99 Å, 2 Tm at 2.28–2.87 Å
O ×1 at 0.5555 0.5529 0.3143; neighbours 4 Tm at 2.07–2.37 Å
O ×1 at 0.5595 0.0499 0.8164; neighbours 4 Tm at 2.14–2.31 Å
O ×1 at 0.2789 0.8823 0.4989; neighbours 2 Ti at 1.88–1.91 Å, 2 Tm at 2.21–3.04 Å
O ×1 at 0.8129 0.8036 0.0218; neighbours 2 Ti at 1.94–2.12 Å, 2 Tm at 2.21–2.29 Å
O ×1 at 0.5127 0.0306 0.2854; neighbours 2 Ti at 1.92–2.41 Å, 2 Tm at 2.17–2.39 Å
O ×1 at 0.6835 0.7064 0.4849; neighbours 2 Ti at 1.89 Å, 1 Tm at 2.27 Å
O ×1 at 0.8386 0.2989 0.5217; neighbours 2 Ti at 1.93–2.01 Å, 2 Tm at 2.33–2.35 Å
O ×1 at 0.5687 0.5632 0.8127; neighbours 4 Tm at 2.15–2.35 Å
O ×1 at 0.2234 0.3271 0.0961; neighbours 2 Ti at 1.91–1.98 Å, 2 Tm at 2.23–2.88 Å
O ×1 at 0.0014 0.5389 0.3023; neighbours 2 Ti at 1.92–2.16 Å, 2 Tm at 2.21–2.43 Å
O ×1 at 0.9426 0.9417 0.1562; neighbours 1 Ti at 1.96 Å, 3 Tm at 2.23–2.50 Å
O ×1 at 0.8034 0.4438 0.0972; neighbours 1 Ti at 1.81 Å, 3 Tm at 2.28–2.57 Å
O ×1 at 0.4246 0.8075 0.1092; neighbours 4 Tm at 2.07–2.53 Å
O ×1 at 0.0663 0.1012 0.3115; neighbours 2 Ti at 1.99–2.08 Å, 2 Tm at 2.41–2.45 Å
Volume 520.0 Å³ per formula unit, formation energy −3.654 eV/atom

Pr2PdGe6
Space group Amm2 (No. 38), 18 atoms in the conventional cell
Cell: a = 4.140 Å, b = 4.057 Å, c = 22.120 Å
Pr ×2 at 0.5000 0.0000 0.7792; neighbours 10 Ge at 3.06–3.23 Å, 6 Pr at 4.06–4.17 Å
Pr ×2 at 0.5000 0.5000 0.6143; neighbours 10 Ge at 3.12–3.38 Å, 4 Pd at 3.17 Å, 6 Pr at 4.06–4.17 Å
Ge ×2 at 0.5000 0.5000 0.9951; neighbours 1 Ge at 2.46 Å, 2 Pd at 2.48 Å, 2 Pr at 3.33 Å
Ge ×2 at 0.5000 0.5000 0.8837; neighbours 1 Ge at 2.46 Å, 2 Pr at 3.08 Å
Ge ×2 at 0.0000 0.0000 0.9938; neighbours 2 Pd at 2.46 Å, 1 Ge at 2.46 Å, 2 Pr at 3.37 Å
Ge ×2 at 0.0000 0.0000 0.8824; neighbours 1 Ge at 2.46 Å, 2 Pr at 3.08 Å
Ge ×2 at 0.0000 0.0000 0.6670; neighbours 1 Pd at 2.44 Å, 2 Ge at 2.52 Å, 6 Pr at 3.12–3.23 Å
Ge ×2 at 0.0000 0.5000 0.7348; neighbours 2 Ge at 2.52 Å, 6 Pr at 3.06–3.38 Å
Pd ×2 at 0.0000 0.0000 0.5567; neighbours 5 Ge at 2.44–2.48 Å, 4 Pr at 3.17 Å
Volume 185.8 Å³ per formula unit, formation energy −0.612 eV/atom

Na3SnSi2GePO12
Space group P1 (No. 1), 120 atoms in the conventional cell
Cell: a = 8.689 Å, b = 8.700 Å, c = 21.623 Å, α = 89.90 °, β = 89.78 °, γ = 60.07 °
Na: neighbours 6 to 8 O at 2.23–2.93 Å
Si: neighbours 4 O at 1.59–1.66 Å
Sn: neighbours 6 O at 1.93–2.16 Å
Ge: neighbours 6 O at 1.79–2.09 Å
P: neighbours 4 O at 1.51–1.55 Å
O: neighbours 0 to 1 P at 1.51–1.55 Å, 0 to 1 Sn at 1.93–2.16 Å, 0 to 3 Na at 2.23–2.93 Å, 0 to 1 Si at 1.59–1.66 Å, 0 to 1 Ge at 1.79–2.09 Å
Volume 236.1 Å³ per formula unit, formation energy −2.496 eV/atom


## Crystal structures of Tm2Ti2O7 (±7 kJ/mol)

a) P2_1, 124.8 Å³ per formula unit, energy above the lowest 0.0 kJ/mol; a = 7.413 Å, b = 5.247 Å, c = 12.974 Å, β = 98.4 °
   Tm: 7 to 10 O at 2.18–3.18 Å
   Ti: 6 O at 1.76–2.32 Å
   O: 1 to 2 Ti at 1.76–2.32 Å, 2 to 3 Tm at 2.18–3.18 Å

b) Fd-3m, 125.0 Å³ per formula unit, energy above the lowest 12.4 kJ/mol; a = 10.000 Å
   Tm: 8 O at 2.16–2.44 Å
   Ti: 6 O at 1.95 Å
   O: 0 to 2 Ti at 1.95 Å, 2 to 4 Tm at 2.16–2.44 Å


## Crystal structures of LiTmU2S3O2 (±6 kJ/mol)

a) P4mm, 154.0 Å³ per formula unit, relative energy 3.0 kJ/mol; a = 3.821 Å, c = 10.545 Å
   Li: 4 O at 1.91 Å, 2 S at 2.62 Å
   Tm: 6 S at 2.65–2.70 Å
   U: 4 O at 2.48 Å, 5 S at 2.89–3.70 Å
   S: 0 to 1 Li at 2.62 Å, 1 to 4 Tm at 2.65–2.70 Å, 2 to 4 U at 2.89–3.70 Å
   O: 2 Li at 1.91 Å, 4 U at 2.48 Å

b) Imm2, 169.7 Å³ per formula unit, relative energy 25.1 kJ/mol; a = 3.773 Å, b = 3.801 Å, c = 23.664 Å
   Li: 4 S at 2.34–2.60 Å
   Tm: 5 S at 2.59–2.76 Å
   U: 4 O at 2.30–2.33 Å, 4 S at 2.98–3.05 Å
   S: 0 to 4 Tm at 2.59–2.76 Å, 0 to 4 U at 2.98–3.05 Å, 0 to 2 Li at 2.34–2.60 Å
   O: 4 U at 2.30–2.33 Å

c) Amm2, 168.1 Å³ per formula unit, relative energy 0.0 kJ/mol; a = 3.893 Å, b = 3.833 Å, c = 22.531 Å
   Li: 5 S at 2.36–2.77 Å
   Tm: 6 S at 2.63–2.74 Å
   U: 4 O at 2.24–2.43 Å, 3 to 5 S at 2.93–3.68 Å
   S: 1 to 4 Tm at 2.63–2.74 Å, 1 to 5 U at 2.93–3.68 Å, 0 to 4 Li at 2.36–2.77 Å
   O: 4 U at 2.24–2.43 Å


## Crystal structures of Tm2WO6 (±1.4 kcal/mol)

1) P2_12_12_1, 112.9 Å³ per formula unit, relative energy 5.0 kcal/mol; a = 5.156 Å, b = 8.948 Å, c = 9.792 Å
   Tm: 7 to 8 O at 2.20–3.14 Å
   W: 6 O at 1.84–2.01 Å
   O: 1 W at 1.84–2.01 Å, 2 to 3 Tm at 2.20–3.14 Å
2) C2/c, 110.0 Å³ per formula unit, relative energy 4.2 kcal/mol; a = 16.061 Å, b = 10.882 Å, c = 5.284 Å, β = 107.7 °
   Tm: 8 O at 2.15–2.76 Å
   W: 6 O at 1.80–2.77 Å
   O: 2 to 4 Tm at 2.15–2.76 Å, 0 to 2 W at 1.80–2.77 Å
3) Pbca, 112.2 Å³ per formula unit, relative energy 2.0 kcal/mol; a = 5.483 Å, b = 15.701 Å, c = 10.425 Å
   Tm: 7 O at 2.19–2.52 Å
   W: 6 O at 1.79–2.17 Å
   O: 0 to 2 W at 1.79–2.17 Å, 2 to 4 Tm at 2.19–2.52 Å
4) P2/c, 108.0 Å³ per formula unit, relative energy 0.0 kcal/mol; a = 7.537 Å, b = 5.277 Å, c = 11.234 Å, β = 104.7 °
   Tm: 8 O at 2.21–3.16 Å
   W: 6 O at 1.83–2.07 Å
   O: 1 W at 1.83–2.07 Å, 2 to 3 Tm at 2.21–3.16 Å


## Crystal structures of Tm2W3O12 (±11 kJ/mol)

A) Pbcn, 346.6 Å³ per formula unit, relative energy 55.6 kJ/mol; a = 13.853 Å, b = 9.953 Å, c = 10.054 Å
   Tm: 6 O at 2.20–2.23 Å
   W: 4 O at 1.77 Å
   O: 1 W at 1.77 Å, 1 Tm at 2.20–2.23 Å

B) C2/c, 221.4 Å³ per formula unit, relative energy 0.0 kJ/mol; a = 7.518 Å, b = 11.170 Å, c = 11.168 Å, β = 109.2 °
   Tm: 8 O at 2.27–2.39 Å
   W: 5 to 6 O at 1.74–2.81 Å
   O: 1 to 2 W at 1.74–2.81 Å, 1 to 2 Tm at 2.27–2.39 Å


## Crystal structures of YTmO3 (±7 meV/atom)

a) C2, 72.6 Å³ per formula unit, relative energy 0 meV/atom; a = 14.860 Å, b = 10.514 Å, c = 10.509 Å, β = 135.0 °
   Y: 6 O at 2.23–2.33 Å
   Tm: 6 O at 2.21–2.31 Å
   O: 1 to 3 Y at 2.23–2.33 Å, 1 to 3 Tm at 2.21–2.31 Å
b) P6_3cm, 72.6 Å³ per formula unit, relative energy 83 meV/atom; a = 6.337 Å, c = 12.529 Å
   Y: 7 O at 2.28–2.61 Å
   Tm: 5 O at 2.14–2.17 Å
   O: 1 to 3 Tm at 2.14–2.17 Å, 1 to 3 Y at 2.28–2.61 Å
c) Pnma, 68.2 Å³ per formula unit, relative energy 84 meV/atom; a = 5.860 Å, b = 8.325 Å, c = 5.589 Å
   Y: 8 O at 2.23–3.10 Å
   Tm: 6 O at 2.18–2.29 Å
   O: 2 to 3 Y at 2.23–3.10 Å, 2 Tm at 2.18–2.29 Å


## Relaxed crystal structure (±3 kJ/mol per atom)

Ba2Zn8Tm2O13
Space group Cm (No. 8), 50 atoms in the conventional cell
Cell: a = 10.942 Å, b = 6.356 Å, c = 10.095 Å, β = 90.40 °
Ba ×2 at 0.6698 0.5000 0.0605; neighbours 12 O at 2.68–3.57 Å
Ba ×2 at 0.3390 0.5000 0.5639; neighbours 10 O at 2.70–3.61 Å
Tm ×2 at 0.6440 0.5000 0.6994; neighbours 5 O at 2.08–2.24 Å
Tm ×2 at 0.3343 0.5000 0.1921; neighbours 6 O at 2.19–2.33 Å
Zn ×4 at 0.9095 0.2500 0.8796; neighbours 4 O at 1.94–1.97 Å
Zn ×4 at 0.0893 0.7603 0.3730; neighbours 4 O at 1.94–1.98 Å
Zn ×2 at 0.9971 0.5000 0.1174; neighbours 4 O at 1.93–2.00 Å
Zn ×2 at 0.0258 0.5000 0.6320; neighbours 3 O at 1.87–1.90 Å
Zn ×2 at 0.1763 0.5000 0.8725; neighbours 4 O at 1.93–2.00 Å
Zn ×2 at 0.8412 0.5000 0.3478; neighbours 3 O at 1.87–1.89 Å
O ×4 at 0.8863 0.2693 0.0693; neighbours 2 Zn at 1.94–1.96 Å, 1 Tm at 2.19 Å, 2 Ba at 2.79–3.54 Å
O ×4 at 0.0492 0.7710 0.5643; neighbours 2 Zn at 1.87–1.98 Å, 1 Tm at 2.24 Å, 2 Ba at 2.72–3.61 Å
O ×4 at 0.2549 0.7424 0.7790; neighbours 2 Zn at 1.97–2.00 Å, 1 Tm at 2.19 Å, 2 Ba at 2.82–3.42 Å
O ×4 at 0.7678 0.2342 0.3537; neighbours 2 Zn at 1.87–1.97 Å, 1 Tm at 2.33 Å, 2 Ba at 2.70–3.57 Å
O ×2 at 0.0002 0.5000 0.8184; neighbours 4 Zn at 1.90–2.00 Å
O ×2 at 0.0114 0.5000 0.3153; neighbours 4 Zn at 1.89–2.00 Å
O ×2 at 0.1658 0.5000 0.0636; neighbours 2 Zn at 1.93 Å, 1 Tm at 2.25 Å, 2 Ba at 3.18 Å
O ×2 at 0.5114 0.5000 0.8458; neighbours 2 Zn at 1.97 Å, 1 Tm at 2.08 Å, 2 Ba at 2.77–3.40 Å
O ×2 at 0.5269 0.5000 0.2749; neighbours 2 Zn at 1.94 Å, 1 Tm at 2.26 Å, 2 Ba at 2.68–3.58 Å
Volume 351.0 Å³ per formula unit, formation energy -5763 kJ/mol